# Relaxed crystal structures (computed, from a machine-learned potential, ±5 kJ/mol per atom)

PrNiSi
Space group I4_1md (No. 109), 12 atoms in the conventional cell
Cell: a = 4.094 Å, c = 13.914 Å
Pr ×4 at 0.0000 0.5000 0.4193; neighbours 6 Ni at 3.06–3.14 Å, 6 Si at 3.11 Å, 8 Pr at 4.04–4.09 Å
Si ×4 at 0.0000 0.5000 0.0012; neighbours 3 Ni at 2.34 Å, 6 Pr at 3.11 Å
Ni ×4 at 0.5000 0.0000 0.3325; neighbours 3 Si at 2.34 Å, 6 Pr at 3.06–3.14 Å
Volume 58.3 Å³ per formula unit, formation energy -219 kJ/mol
Same arrangement of atoms: CeAlGe, CeIrP, CeGaSi, LaIrP

---

Pr14Ni6Si11
Space group C2/m (No. 12), 124 atoms in the conventional cell
Cell: a = 33.963 Å, b = 4.211 Å, c = 21.227 Å, β = 113.55 °
Pr ×4 at 0.4959 0.5000 0.8186; neighbours 2 Ni at 2.91 Å, 5 Si at 3.05–3.24 Å, 10 Pr at 3.69–4.21 Å
Pr ×4 at 0.2088 0.5000 0.8234; neighbours 1 Ni at 2.98 Å, 5 Si at 3.06–3.12 Å, 11 Pr at 3.85–4.27 Å
Pr ×4 at 0.4966 0.0000 0.3192; neighbours 2 Ni at 2.90 Å, 5 Si at 3.05–3.23 Å, 10 Pr at 3.69–4.21 Å
Pr ×4 at 0.2119 0.5000 0.0242; neighbours 2 Ni at 2.84–2.92 Å, 5 Si at 3.05–3.18 Å, 10 Pr at 3.78–4.32 Å
Pr ×4 at 0.3860 0.0000 0.3539; neighbours 2 Ni at 3.00 Å, 6 Si at 3.05–3.11 Å, 9 Pr at 3.58–4.21 Å
Pr ×4 at 0.1093 0.5000 0.4624; neighbours 6 Si at 3.10–3.19 Å, 6 Ni at 3.18–3.20 Å, 8 Pr at 3.79–4.21 Å
Pr ×4 at 0.3923 0.0000 0.7171; neighbours 2 Ni at 2.93 Å, 5 Si at 3.05–3.25 Å, 10 Pr at 3.60–4.21 Å
Pr ×4 at 0.2116 0.5000 0.2276; neighbours 1 Ni at 2.92 Å, 5 Si at 3.10–3.17 Å, 11 Pr at 3.72–4.32 Å
Pr ×4 at 0.1086 0.0000 0.9616; neighbours 6 Si at 3.10–3.28 Å, 6 Ni at 3.17–3.20 Å, 8 Pr at 3.77–4.21 Å
Pr ×4 at 0.2890 0.0000 0.5751; neighbours 2 Ni at 2.94 Å, 5 Si at 3.08–3.20 Å, 10 Pr at 3.60–4.22 Å
Pr ×4 at 0.1056 0.0000 0.7822; neighbours 2 Ni at 2.95 Å, 5 Si at 2.99–3.65 Å, 10 Pr at 3.68–4.21 Å
Pr ×4 at 0.2137 0.5000 0.6255; neighbours 2 Ni at 2.89 Å, 5 Si at 3.11–3.27 Å, 10 Pr at 3.58–4.27 Å
Pr ×2 at 0.5000 0.5000 0.0000; neighbours 8 Si at 3.15–3.19 Å, 4 Ni at 3.15 Å, 8 Pr at 3.80–4.21 Å
Pr ×4 at 0.1140 0.0000 0.1456; neighbours 2 Ni at 2.99 Å, 6 Si at 2.99–3.25 Å, 9 Pr at 3.67–4.21 Å
Pr ×2 at 0.0000 0.5000 0.5000; neighbours 8 Si at 3.15–3.18 Å, 4 Ni at 3.16 Å, 8 Pr at 3.79–4.21 Å
Si ×4 at 0.0677 0.0000 0.3430; neighbours 2 Ni at 2.39–2.42 Å, 7 Pr at 3.05–3.24 Å
Si ×4 at 0.3139 0.5000 0.4918; neighbours 2 Ni at 2.37–2.41 Å, 7 Pr at 3.08–3.20 Å
Si ×4 at 0.1812 0.0000 0.3054; neighbours 1 Ni at 2.46 Å, 8 Pr at 3.10–3.27 Å
Si ×4 at 0.3141 0.5000 0.0896; neighbours 2 Ni at 2.47 Å, 7 Pr at 2.99–3.22 Å
Si ×4 at 0.0749 0.0000 0.5348; neighbours 2 Ni at 2.29–2.34 Å, 1 Si at 2.45 Å, 6 Pr at 3.05–3.15 Å
Si ×4 at 0.4332 0.0000 0.1579; neighbours 2 Ni at 2.39–2.42 Å, 7 Pr at 3.02–3.23 Å
Si ×4 at 0.1910 0.0000 0.1102; neighbours 2 Ni at 2.45 Å, 7 Pr at 2.99–3.28 Å
Si ×4 at 0.0748 0.5000 0.0352; neighbours 2 Ni at 2.29–2.36 Å, 1 Si at 2.44 Å, 6 Pr at 3.03–3.15 Å
Si ×4 at 0.3135 0.5000 0.2905; neighbours 1 Ni at 2.46 Å, 8 Pr at 3.06–3.65 Å
Si ×4 at 0.0439 0.5000 0.1211; neighbours 1 Ni at 2.37 Å, 1 Si at 2.44 Å, 7 Pr at 3.05–3.25 Å
Si ×4 at 0.0434 0.0000 0.6206; neighbours 1 Ni at 2.35 Å, 1 Si at 2.45 Å, 7 Pr at 3.05–3.23 Å
Ni ×4 at 0.1452 0.0000 0.3857; neighbours 3 Si at 2.41–2.46 Å, 6 Pr at 2.93–3.19 Å
Ni ×4 at 0.3556 0.0000 0.1142; neighbours 3 Si at 2.42–2.47 Å, 6 Pr at 2.92–3.17 Å
Ni ×4 at 0.3495 0.0000 0.9158; neighbours 3 Si at 2.36–2.45 Å, 6 Pr at 2.84–3.20 Å
Ni ×4 at 0.4681 0.5000 0.5801; neighbours 3 Si at 2.29–2.39 Å, 6 Pr at 2.90–3.20 Å
Ni ×4 at 0.4680 0.0000 0.0798; neighbours 3 Si at 2.29–2.39 Å, 6 Pr at 2.91–3.18 Å
Ni ×4 at 0.1501 0.0000 0.5836; neighbours 3 Si at 2.34–2.46 Å, 6 Pr at 2.89–3.18 Å
Volume 695.7 Å³ per formula unit, formation energy -2258 kJ/mol

---

Pr6Ni7Si4
Space group Pbcm (No. 57), 68 atoms in the conventional cell
Cell: a = 5.830 Å, b = 7.434 Å, c = 29.501 Å
Pr ×4 at 0.3751 0.0259 0.7500; neighbours 5 Ni at 2.81–3.44 Å, 4 Si at 3.06–3.11 Å, 8 Pr at 3.59–3.99 Å
Pr ×8 at 0.3897 0.1226 0.4203; neighbours 8 Ni at 2.79–3.41 Å, 5 Si at 3.05–3.85 Å, 7 Pr at 3.43–5.07 Å
Pr ×4 at 0.1217 0.7500 0.0000; neighbours 8 Ni at 2.94–3.33 Å, 4 Si at 3.20–3.22 Å, 8 Pr at 3.81–3.98 Å
Pr ×8 at 0.1036 0.1041 0.3190; neighbours 7 Ni at 2.79–3.53 Å, 4 Si at 3.05–3.32 Å, 7 Pr at 3.43–4.07 Å
Si ×8 at 0.6091 0.2632 0.1737; neighbours 4 Ni at 2.31–2.59 Å, 7 Pr at 3.05–3.85 Å
Si ×8 at 0.8952 0.9663 0.0822; neighbours 4 Ni at 2.29–2.41 Å, 6 Pr at 3.05–3.32 Å
Ni ×8 at 0.1472 0.7580 0.3895; neighbours 3 Si at 2.29–2.34 Å, 1 Ni at 2.68 Å, 6 Pr at 2.79–3.41 Å
Ni ×8 at 0.6500 0.5944 0.5183; neighbours 1 Si at 2.41 Å, 2 Ni at 2.49–2.55 Å, 6 Pr at 2.79–3.33 Å
Ni ×8 at 0.3419 0.4666 0.3528; neighbours 3 Si at 2.31–2.36 Å, 1 Ni at 2.68 Å, 6 Pr at 2.79–3.53 Å
Ni ×4 at 0.8185 0.3197 0.2500; neighbours 2 Si at 2.59 Å, 7 Pr at 2.81–3.44 Å
Volume 319.7 Å³ per formula unit, formation energy -1066 kJ/mol